## Relaxed crystal structures (computed, ±6 kJ/mol per atom)

### Ac3Mo
Space group Imm2 (No. 44), 8 atoms in the conventional cell
Cell: a = 3.901 Å, b = 12.008 Å, c = 5.940 Å
Ac ×4 at 0.0000 0.6984 0.4987; neighbours 2 Mo at 3.08 Å, 11 Ac at 3.76–4.76 Å
Ac ×2 at 0.0000 0.5000 0.9989; neighbours 4 Mo at 3.53–3.58 Å, 10 Ac at 3.81–4.11 Å
Mo ×2 at 0.5000 0.5000 0.5041; neighbours 8 Ac at 3.08–3.58 Å
Volume 139.1 Å³ per formula unit, formation energy 206 kJ/mol

### NaAc3
Space group Fm-3m (No. 225), 16 atoms in the conventional cell
Cell: a = 8.763 Å
Na ×4 at 0.0000 0.0000 0.0000; neighbours 14 Ac at 3.79–4.38 Å
Ac ×8 at 0.2500 0.7500 0.7500; neighbours 10 Ac at 3.79–4.38 Å, 4 Na at 3.79 Å
Ac ×4 at 0.0000 0.0000 0.5000; neighbours 8 Ac at 3.79 Å, 6 Na at 4.38 Å
Volume 168.2 Å³ per formula unit, formation energy 84 kJ/mol

### NaAc3
Space group Pm-3m (No. 221), 4 atoms in the conventional cell
Cell: a = 5.527 Å
Na ×1 at 0.5000 0.5000 0.5000; neighbours 12 Ac at 3.91 Å
Ac ×3 at 0.5000 0.0000 0.0000; neighbours 4 Na at 3.91 Å, 8 Ac at 3.91 Å
Volume 168.9 Å³ per formula unit, formation energy 73 kJ/mol

## Relaxed crystal structures (±0.07 eV/atom)

NaAc2Pb
Space group Fm-3m (No. 225), 16 atoms in the conventional cell
Cell: a = 8.209 Å
Na ×4 at 0.0000 0.0000 0.0000
Ac ×8 at 0.7500 0.7500 0.7500
Pb ×4 at 0.0000 0.5000 0.0000
Volume 138.3 Å³ per formula unit, formation energy -0.284 eV/atom
Same arrangement of atoms: Lu2OsZn, Yb2InGa, Yb2ZnGe, LiGd2In

NaAcTl2
Space group Fm-3m (No. 225), 16 atoms in the conventional cell
Cell: a = 7.829 Å
Na ×4 at 0.5000 0.5000 0.5000
Ac ×4 at 0.0000 0.0000 0.0000
Tl ×8 at 0.2500 0.7500 0.2500
Volume 120.0 Å³ per formula unit, formation energy -0.367 eV/atom
Same arrangement of atoms: SmAu2Bi, PrCdHg2

AcNd3
Space group P6_3/mmc (No. 194), 8 atoms in the conventional cell
Cell: a = 7.452 Å, c = 5.954 Å
Ac ×2 at 0.6667 0.3333 0.2500
Nd ×6 at 0.3255 0.1627 0.7500
Volume 143.2 Å³ per formula unit, formation energy 0.034 eV/atom
Same arrangement of atoms: Lu3Th, NpPt3, Tb3Pr, RuCo3

Ac3Np
Space group P6_3/mmc (No. 194), 8 atoms in the conventional cell
Cell: a = 7.740 Å, c = 6.175 Å
Ac ×6 at 0.1705 0.3410 0.2500
Np ×2 at 0.3333 0.6667 0.7500
Volume 160.2 Å³ per formula unit, formation energy 0.273 eV/atom
Same arrangement of atoms: Ac3Th, YbCe3, Co3Pt, SrLa3

AcO
Space group P6_3/mmc (No. 194), 4 atoms in the conventional cell
Cell: a = 4.357 Å, c = 5.476 Å
Ac ×2 at 0.6667 0.3333 0.2500
O ×2 at 0.6667 0.3333 0.7500
Volume 45.0 Å³ per formula unit, formation energy -2.779 eV/atom
Same arrangement of atoms: HoO, ErO, ZnN, YN

Ac2O3
Space group P-3m1 (No. 164), 5 atoms in the conventional cell
Cell: a = 4.064 Å, c = 6.269 Å
Ac ×2 at 0.6667 0.3333 0.7547
O ×2 at 0.6667 0.3333 0.3553
O ×1 at 0.0000 0.0000 0.0000
Volume 89.7 Å³ per formula unit, formation energy -3.659 eV/atom
Same arrangement of atoms: Er2O3, Gd2O3, Be3N2, U2N3